# Crystal structures (calculated, ±0.05 eV/atom)

### Ni2Zn11
Space group I-43m (No. 217), 52 atoms in the conventional cell
Cell: a = 8.904 Å
Zn ×8; neighbours 9 Zn at 2.59–2.63 Å, 3 Ni at 2.60 Å
Zn ×12; neighbours 11 Zn at 2.59–2.96 Å, 2 Ni at 2.71 Å
Zn ×24; neighbours 2 Ni at 2.54–2.57 Å, 9 Zn at 2.59–2.96 Å
Ni ×8; neighbours 12 Zn at 2.54–2.71 Å
Volume 176.5 Å³ per formula unit, formation energy -0.162 eV/atom

### Dy3Se4O12F
Space group P6_3mc (No. 186), 40 atoms in the conventional cell
Cell: a = 10.314 Å, c = 6.790 Å
Dy ×6; neighbours 8 O at 2.33–2.53 Å, 1 F at 2.33 Å
Se ×6; neighbours 3 O at 1.68 Å
Se ×2; neighbours 3 O at 1.70 Å
O ×12; neighbours 1 Se at 1.68 Å, 2 Dy at 2.33–2.42 Å
O ×6; neighbours 1 Se at 1.69 Å, 2 Dy at 2.53 Å
O ×6; neighbours 1 Se at 1.70 Å, 2 Dy at 2.33–2.44 Å
F ×2; neighbours 3 Dy at 2.33 Å
Volume 312.8 Å³ per formula unit, formation energy -2.285 eV/atom